J5Ru2, J = Pr, Nd, Sm, Tb, Dy, Ho, Er, Tm and Lu, space group C2/c (No. 15) (calculated, from a machine-learned potential, ±0.05 eV/atom)

compound  a (Å)   b (Å)  c (Å)  β (°)  J–Ru distance (Å)  formation energy (eV/atom)
Pr5Ru2    16.371  6.498  7.276  96.0   2.73               -0.225
Nd5Ru2    16.255  6.456  7.265  96.2   2.73               -0.232
Sm5Ru2    16.002  6.370  7.263  96.6   2.74               -0.250
Tb5Ru2    15.779  6.298  7.222  97.0   2.73               -0.293
Dy5Ru2    15.647  6.251  7.199  97.0   2.72               -0.317
Ho5Ru2    15.536  6.235  7.189  97.1   2.71               -0.333
Er5Ru2    15.444  6.206  7.194  97.1   2.71               -0.342
Tm5Ru2    15.367  6.176  7.186  97.1   2.71               -0.347
Lu5Ru2    15.203  6.131  7.182  97.1   2.70               -0.346


RuT3, T = Cu, Ag and Au, space group P6_3/mmc (No. 194) (±1.2 kcal/mol per atom)

{"compound": "RuCu3", "a (Å)": "5.212", "c (Å)": "4.172", "volume per formula unit (Å³)": "49.1", "shortest distance from T (Å)": "2.56", "energy of formation (kcal/mol)": "30"}
{"compound": "RuAg3", "a (Å)": "5.705", "c (Å)": "4.603", "volume per formula unit (Å³)": "64.9", "shortest distance from T (Å)": "2.82", "energy of formation (kcal/mol)": "52"}
{"compound": "RuAu3", "a (Å)": "5.710", "c (Å)": "4.597", "volume per formula unit (Å³)": "64.9", "shortest distance from T (Å)": "2.82", "energy of formation (kcal/mol)": "37"}


Formation energy in kcal/mol of ARu4X12, Im-3

| A \ X | P | As | Sb |
| --- | --- | --- | --- |
| La | -289 |  | -168 |
| Ce | -292 | -219 | -166 |
| Pr | -285 | -213 |  |
| Nd | -283 |  | -159 |
| Eu | -261 |  | -152 |


Crystal structures (±0.05 eV per atom)

### AgRuF7
Space group P2_1/c (No. 14), 36 atoms in the conventional cell
Cell: a = 8.333 Å, b = 5.420 Å, c = 12.032 Å, β = 112.38 °
Ag ×4; neighbours 5 F at 2.01–2.51 Å
Ru ×4; neighbours 6 F at 1.82–1.91 Å
F ×4; neighbours 2 Ag at 2.01–2.02 Å
F ×4; neighbours 1 Ru at 1.82 Å
F ×4; neighbours 1 Ru at 1.91 Å, 1 Ag at 2.13 Å
F ×4; neighbours 1 Ru at 1.91 Å, 1 Ag at 2.14 Å
F ×4; neighbours 1 Ru at 1.85 Å, 1 Ag at 2.51 Å
F ×4; neighbours 1 Ru at 1.84 Å
F ×4; neighbours 1 Ru at 1.82 Å
Volume 125.6 Å³ per formula unit, formation energy -13.09 eV per formula unit

### LiCrPO4F
Space group P-1 (No. 2), 16 atoms in the conventional cell
Cell: a = 5.096 Å, b = 5.244 Å, c = 7.094 Å, α = 106.95 °, β = 108.29 °, γ = 98.34 °
Li ×2; neighbours 1 F at 1.91 Å, 4 O at 2.00–2.21 Å
Cr ×1; neighbours 4 O at 1.92–1.98 Å, 2 F at 1.93 Å
Cr ×1; neighbours 2 F at 1.94 Å, 4 O at 1.94 Å
P ×2; neighbours 4 O at 1.52–1.55 Å
O ×2; neighbours 1 P at 1.53 Å, 1 Cr at 1.95 Å, 1 Li at 2.00 Å
O ×2; neighbours 1 P at 1.53 Å, 1 Cr at 1.92 Å, 1 Li at 2.13 Å
O ×2; neighbours 1 P at 1.52 Å, 1 Cr at 1.94 Å
O ×2; neighbours 1 P at 1.55 Å, 1 Cr at 1.98 Å, 2 Li at 2.08–2.21 Å
F ×2; neighbours 1 Li at 1.91 Å, 2 Cr at 1.93 Å
Volume 83.1 Å³ per formula unit, formation energy -21.43 eV per formula unit

### SiO2
Space group P2_1 (No. 4), 18 atoms in the conventional cell
Cell: a = 6.859 Å, b = 6.909 Å, c = 6.870 Å, β = 117.35 °
Si ×2; neighbours 4 O at 1.60 Å
Si ×2; neighbours 4 O at 1.60 Å
Si ×2; neighbours 4 O at 1.60 Å
O ×2; neighbours 2 Si at 1.60 Å
O ×2; neighbours 2 Si at 1.61 Å
O ×2; neighbours 2 Si at 1.60 Å
O ×2; neighbours 2 Si at 1.61 Å
O ×2; neighbours 2 Si at 1.60 Å
O ×2; neighbours 2 Si at 1.60 Å
Volume 48.2 Å³ per formula unit, formation energy -9.49 eV per formula unit

### TiZn
Space group Pm-3m (No. 221), 2 atoms in the conventional cell
Cell: a = 3.141 Å
Ti ×1; neighbours 8 Zn at 2.72 Å, 6 Ti at 3.14 Å
Zn ×1; neighbours 8 Ti at 2.72 Å
Volume 31.0 Å³ per formula unit, formation energy -0.40 eV per formula unit


M2RuAg, M = Nd, Dy, Er, Tm and Lu, space group Fm-3m (No. 225)

Nd2RuAg: a 7.129 Å; volume per formula unit 90.6 Å³; shortest distance from M 3.09 Å; formation energy -0.88 eV per formula unit. Dy2RuAg: a 6.936 Å; volume per formula unit 83.4 Å³; shortest distance from M 3.00 Å; formation energy -1.30 eV per formula unit. Er2RuAg: a 6.881 Å; volume per formula unit 81.4 Å³; shortest distance from M 2.98 Å; formation energy -1.45 eV per formula unit. Tm2RuAg: a 6.857 Å; volume per formula unit 80.6 Å³; shortest distance from M 2.97 Å; formation energy -1.47 eV per formula unit. Lu2RuAg: a 6.806 Å; volume per formula unit 78.8 Å³; shortest distance from M 2.95 Å; formation energy -1.51 eV per formula unit.


Crystal structures (±1.2 kcal/mol per atom)

### Ag4CaRu4O12
Space group R3m (No. 160), 63 atoms in the conventional cell
Cell: a = 7.208 Å, c = 17.520 Å
Ca ×3 at 0.6667 0.3333 0.6158; neighbours 6 O at 2.29–2.47 Å
Ag ×3 at 0.3333 0.6667 0.1872; neighbours 6 O at 2.53–2.67 Å
Ag ×9 at 0.2080 0.4159 0.3320; neighbours 6 O at 2.43–2.73 Å, 2 Ag at 2.71 Å
Ru ×9 at 0.0065 0.5033 0.4965; neighbours 6 O at 1.90–1.98 Å
Ru ×3 at 0.3333 0.6667 0.6633; neighbours 6 O at 1.94–1.97 Å
O ×9 at 0.5358 0.0716 0.3897; neighbours 2 Ru at 1.93 Å, 2 Ag at 2.43 Å
O ×9 at 0.2036 0.7964 0.4745; neighbours 2 Ru at 1.90 Å, 2 Ag at 2.50–2.67 Å
O ×9 at 0.4055 0.2028 0.5242; neighbours 2 Ru at 1.98 Å, 1 Ca at 2.29 Å, 2 Ag at 2.53–2.66 Å
O ×9 at 0.3946 0.1973 0.2733; neighbours 2 Ru at 1.96 Å, 1 Ca at 2.47 Å, 2 Ag at 2.73 Å
Volume 262.7 Å³ per formula unit, formation energy -388 kcal/mol

### MgCo2S4
Space group Fd-3m (No. 227), 56 atoms in the conventional cell, origin choice 2
Cell: a = 9.735 Å
Mg ×8 at 0.8750 0.3750 0.3750; neighbours 4 S at 2.40 Å
Co ×16 at 0.0000 0.0000 0.5000; neighbours 6 S at 2.28 Å
S ×32 at 0.2328 0.2328 0.7328; neighbours 3 Co at 2.28 Å, 1 Mg at 2.40 Å
Volume 115.3 Å³ per formula unit, formation energy -127 kcal/mol
Same arrangement of atoms: CaV2O4, MgAl2S4, CaFe2S4, CuCr2O4

### H7NO6
Space group P2_12_12_1 (No. 19), 56 atoms in the conventional cell
Cell: a = 4.067 Å, b = 8.655 Å, c = 16.081 Å
H ×4 at 0.7740 0.9928 0.1374; neighbours 1 O at 0.98 Å
H ×4 at 0.5929 0.1478 0.1147; neighbours 1 O at 0.98 Å
H ×4 at 0.7738 0.1099 0.4362; neighbours 1 O at 1.02 Å
H ×4 at 0.6876 0.9260 0.4129; neighbours 1 O at 1.01 Å
H ×4 at 0.6780 0.9821 0.5109; neighbours 1 O at 1.01 Å
H ×4 at 0.9057 0.7063 0.3719; neighbours 1 O at 0.98 Å
H ×4 at 0.7212 0.7951 0.3013; neighbours 1 O at 0.98 Å
N ×4 at 0.0764 0.2258 0.3376; neighbours 3 O at 1.23–1.26 Å
O ×4 at 0.0075 0.1062 0.3006; neighbours 1 N at 1.23 Å
O ×4 at 0.2494 0.3293 0.3036; neighbours 1 N at 1.26 Å
O ×4 at 0.9763 0.2500 0.4109; neighbours 1 N at 1.26 Å
O ×4 at 0.7826 0.0831 0.1002; neighbours 2 H at 0.98 Å
O ×4 at 0.6367 0.0150 0.4515; neighbours 3 H at 1.01 Å
O ×4 at 0.7161 0.7738 0.3614; neighbours 2 H at 0.98 Å
Volume 141.5 Å³ per formula unit, formation energy -285 kcal/mol

### Na
Space group I4/mmm (No. 139), 2 atoms in the conventional cell
Cell: a = 3.727 Å, c = 5.338 Å
Na ×2 at 0.0000 0.0000 0.0000; neighbours 12 Na at 3.73–3.75 Å
Volume 37.1 Å³ per formula unit, formation energy 0 kcal/mol
Same arrangement of atoms: K, Sr, In, Sc

### Gd3Y3Fe23
Space group R3m (No. 160), 87 atoms in the conventional cell
Cell: a = 8.519 Å, c = 20.876 Å
Gd ×9 at 0.4719 0.9437 0.2359; neighbours 13 Fe at 2.92–3.52 Å, 2 Gd at 3.54 Å, 2 Y at 3.55 Å
Y ×9 at 0.1941 0.3883 0.0969; neighbours 13 Fe at 2.91–3.50 Å, 2 Gd at 3.55 Å, 2 Y at 3.56 Å
Fe ×3 at 0.6667 0.3333 0.0096; neighbours 9 Fe at 2.47–2.60 Å, 3 Gd at 3.03 Å
Fe ×9 at 0.8642 0.4321 0.1081; neighbours 9 Fe at 2.46–2.60 Å, 1 Gd at 3.02 Å, 2 Y at 3.02 Å
Fe ×3 at 0.0000 0.0000 0.3242; neighbours 9 Fe at 2.46–2.60 Å, 3 Y at 3.02 Å
Fe ×9 at 0.8027 0.9014 0.2254; neighbours 9 Fe at 2.47–2.60 Å, 2 Gd at 3.02 Å, 1 Y at 3.03 Å
Fe ×3 at 0.0000 0.0000 0.0002; neighbours 8 Fe at 2.55 Å, 3 Y at 3.50 Å, 3 Gd at 3.52 Å
Fe ×3 at 0.6667 0.3333 0.2112; neighbours 10 Fe at 2.55–2.94 Å, 3 Gd at 2.92 Å
Fe ×9 at 0.3257 0.1629 0.0407; neighbours 10 Fe at 2.55–2.94 Å, 2 Y at 2.91 Å, 1 Gd at 2.92 Å
Fe ×3 at 0.0000 0.0000 0.1222; neighbours 10 Fe at 2.55–2.94 Å, 3 Y at 2.91 Å
Fe ×9 at 0.3411 0.1705 0.2926; neighbours 10 Fe at 2.55–2.94 Å, 1 Y at 2.91 Å, 2 Gd at 2.92 Å
Fe ×9 at 0.8337 0.6673 0.1664; neighbours 8 Fe at 2.47–2.64 Å, 2 Y at 3.05 Å, 2 Gd at 3.06 Å
Fe ×9 at 0.4997 0.9994 0.0004; neighbours 8 Fe at 2.46–2.63 Å, 2 Y at 3.04 Å, 2 Gd at 3.06 Å
Volume 437.3 Å³ per formula unit, formation energy -15 kcal/mol
Same arrangement of atoms: Pr3Gd3Mn23, Y3Th3Mn23, Pr3Tm3Mn23

### RbNbV2O8
Space group Pnma (No. 62), 48 atoms in the conventional cell
Cell: a = 14.596 Å, b = 5.589 Å, c = 8.936 Å
Rb ×4 at 0.6207 0.7500 0.4465; neighbours 10 O at 2.89–3.28 Å
Nb ×4 at 0.6625 0.7500 0.9997; neighbours 6 O at 1.95–1.99 Å
V ×4 at 0.8424 0.7500 0.2479; neighbours 4 O at 1.61–1.78 Å
V ×4 at 0.4371 0.7500 0.8159; neighbours 4 O at 1.62–1.76 Å
O ×8 at 0.8079 0.4979 0.3478; neighbours 1 V at 1.74 Å, 1 Nb at 1.99 Å, 1 Rb at 3.20 Å
O ×8 at 0.3702 0.4951 0.8553; neighbours 1 V at 1.76 Å, 1 Nb at 1.95 Å, 1 Rb at 3.03 Å
O ×4 at 0.7894 0.7500 0.0689; neighbours 1 V at 1.78 Å, 1 Nb at 1.95 Å, 2 Rb at 3.28 Å
O ×4 at 0.5347 0.7500 0.9236; neighbours 1 V at 1.72 Å, 1 Nb at 1.99 Å
O ×4 at 0.9517 0.7500 0.2259; neighbours 1 V at 1.61 Å, 1 Rb at 2.91 Å
O ×4 at 0.4618 0.7500 0.6392; neighbours 1 V at 1.62 Å, 3 Rb at 2.89–3.14 Å
Volume 182.3 Å³ per formula unit, formation energy -702 kcal/mol


A2RuAg, A = Pm, Sm, Gd and Ho, space group Fm-3m (No. 225)

- Pm2RuAg: a 7.089 Å, volume per formula unit 89.1 Å³, formation energy from the elements -22 kcal/mol
- Sm2RuAg: a 7.057 Å, volume per formula unit 87.8 Å³, formation energy from the elements -23 kcal/mol
- Gd2RuAg: a 7.020 Å, volume per formula unit 86.5 Å³, formation energy from the elements -24 kcal/mol
- Ho2RuAg: a 6.907 Å, volume per formula unit 82.4 Å³, formation energy from the elements -32 kcal/mol


Polymorphs of RuCoAl2 (±0.6 kcal/mol)

1) Fm-3m, 49.7 Å³ per formula unit, relative energy 0.0 kcal/mol; a = 5.836 Å
   Al (0.250, 0.250, 0.750): 4 Ru at 2.53 Å, 4 Co at 2.53 Å, 6 Al at 2.92 Å
   Co (0.500, 0.000, 0.000): 8 Al at 2.53 Å, 6 Ru at 2.92 Å
   Ru (0.500, 0.000, 0.500): 8 Al at 2.53 Å, 6 Co at 2.92 Å
2) P4/mmm, 49.8 Å³ per formula unit, relative energy 2.2 kcal/mol; a = 2.927 Å, c = 5.815 Å
   Al (0.000, 0.000, 0.755): 4 Co at 2.51 Å, 4 Ru at 2.55 Å, 6 Al at 2.85–2.96 Å
   Co (0.500, 0.500, 0.000): 8 Al at 2.51 Å, 2 Ru at 2.91 Å, 4 Co at 2.93 Å
   Ru (0.500, 0.500, 0.500): 8 Al at 2.55 Å, 2 Co at 2.91 Å, 4 Ru at 2.93 Å